Relaxed crystal structures (computed, from a machine-learned potential, ±0.05 eV/atom)

### N3S2ClO6
Space group P2_1/c (No. 14), 48 atoms in the conventional cell
Cell: a = 5.130 Å, b = 13.995 Å, c = 12.650 Å, β = 107.54 °
S ×4 at 0.6870 0.1074 0.6187; neighbours 3 O at 1.41 Å
S ×4 at 0.5940 0.0595 0.8830; neighbours 3 O at 1.41 Å
N ×4 at 0.1306 0.1866 0.0705; neighbours 1 N at 1.10 Å
N ×4 at 0.9615 0.9495 0.6403; neighbours 1 Cl at 1.59 Å
N ×4 at 0.3225 0.2729 0.5892; neighbours 1 N at 1.10 Å
Cl ×4 at 0.0063 0.3410 0.8211; neighbours 1 N at 1.59 Å
O ×4 at 0.5049 0.1549 0.8858; neighbours 1 S at 1.42 Å
O ×4 at 0.8689 0.0399 0.8895; neighbours 1 S at 1.41 Å
O ×4 at 0.5917 0.0172 0.1235; neighbours 1 S at 1.42 Å
O ×4 at 0.4925 0.0650 0.6641; neighbours 1 S at 1.42 Å
O ×4 at 0.9150 0.1560 0.6894; neighbours 1 S at 1.41 Å
O ×4 at 0.3611 0.8936 0.4977; neighbours 1 S at 1.42 Å
Volume 216.5 Å³ per formula unit, formation energy -0.512 eV/atom

### TiFeCoAs
Space group F-43m (No. 216), 16 atoms in the conventional cell
Cell: a = 5.821 Å
Ti ×4 at 0.0000 0.5000 0.5000; neighbours 4 Co at 2.52 Å, 4 Fe at 2.52 Å, 6 As at 2.91 Å
Fe ×4 at 0.2500 0.2500 0.2500; neighbours 4 As at 2.52 Å, 4 Ti at 2.52 Å, 6 Co at 2.91 Å
Co ×4 at 0.7500 0.7500 0.7500; neighbours 4 As at 2.52 Å, 4 Ti at 2.52 Å, 6 Fe at 2.91 Å
As ×4 at 0.5000 0.0000 0.0000; neighbours 4 Fe at 2.52 Å, 4 Co at 2.52 Å, 6 Ti at 2.91 Å
Volume 49.3 Å³ per formula unit, formation energy -0.373 eV/atom
Same arrangement of atoms: LiMgPdSb, MnCoNiSn, VFeCoAl, TiCoNiSn